## Mixtures of solids and their lowest-energy products at 0 K (computed, from a machine-learned potential)

DyBr3 + LuBr3: no products of lower energy found

V2O5 + 2 Tl2O -> Tl4V2O7
Formation energies (kcal/mol): V2O5 -375; Tl2O -39; Tl4V2O7 -513.
ΔE = 1×(-513) − 1×(-375) − 2×(-39) = -60 ± 5 kcal/mol

HgCl2 + OsCl4: no products of lower energy found

Y2Te3 + 3 Eu -> 2 Y + 3 EuTe
Formation energies (kcal/mol): Y2Te3 -194.0; Eu 0.0; Y 0.0; EuTe -92.3.
ΔE = 2×(0.0) + 3×(-92.3) − 1×(-194.0) − 3×(0.0) ≈ -83 ± 7 kcal/mol

HoCl3 + V: no products of lower energy found

4 ZrBr4 + 3 Pa -> 3 PaBr4 + 4 ZrBr
Formation energies (kcal/mol): ZrBr4 -167; Pa 0; PaBr4 -196; ZrBr -54.
ΔE = 3×(-196) + 4×(-54) − 4×(-167) − 3×(0) = -136 ± 10 kcal/mol